Crystal structures (computed, ±5 kJ/mol per atom)

CuGd2TiO6
Space group P2_1/c (No. 14), 20 atoms in the conventional cell
Cell: a = 5.344 Å, b = 5.778 Å, c = 9.100 Å, β = 125.51 °
Gd ×4 at 0.2660 0.0753 0.7499; neighbours 9 O at 2.28–3.22 Å
Ti ×2 at 0.0000 0.5000 0.5000; neighbours 6 O at 1.92–1.99 Å
Cu ×2 at 0.5000 0.5000 0.0000; neighbours 6 O at 1.94–2.22 Å
O ×4 at 0.1465 0.4629 0.7523; neighbours 1 Cu at 1.94 Å, 1 Ti at 1.96 Å, 3 Gd at 2.29–3.22 Å
O ×4 at 0.6504 0.8282 0.9481; neighbours 1 Ti at 1.92 Å, 1 Cu at 2.22 Å, 3 Gd at 2.28–2.58 Å
O ×4 at 0.7704 0.2054 0.4458; neighbours 1 Ti at 1.99 Å, 1 Cu at 2.14 Å, 3 Gd at 2.33–2.59 Å
Volume 114.4 Å³ per formula unit, formation energy -3006 kJ/mol

PrCoC2
Space group Cc (No. 9), 16 atoms in the conventional cell
Cell: a = 5.344 Å, b = 5.343 Å, c = 7.407 Å, β = 101.68 °
Pr ×4 at 0.0578 0.5727 0.6931; neighbours 8 C at 2.71–2.76 Å, 8 Co at 3.01–4.16 Å, 8 Pr at 3.78–4.52 Å
Co ×4 at 0.0009 0.0704 0.4992; neighbours 4 C at 1.95–2.00 Å, 8 Pr at 3.01–4.16 Å
C ×4 at 0.7288 0.6811 0.9194; neighbours 1 C at 1.37 Å, 2 Co at 1.97 Å, 4 Pr at 2.72–2.76 Å
C ×4 at 0.5764 0.5758 0.7673; neighbours 1 C at 1.37 Å, 2 Co at 1.95–2.00 Å, 4 Pr at 2.71–2.74 Å
Volume 51.8 Å³ per formula unit, formation energy -138 kJ/mol

MgZr3U7O20
Space group Cm (No. 8), 62 atoms in the conventional cell
Cell: a = 33.993 Å, b = 3.705 Å, c = 6.480 Å, β = 91.92 °
Mg ×2 at 0.7467 0.0000 0.2558; neighbours 6 O at 1.99–2.48 Å
Zr ×2 at 0.9096 0.5000 0.8116; neighbours 8 O at 2.19–2.37 Å
Zr ×2 at 0.6787 0.5000 0.3719; neighbours 7 O at 2.09–2.30 Å
Zr ×2 at 0.9995 0.5000 0.5004; neighbours 8 O at 2.20–2.29 Å
U ×2 at 0.9098 0.0000 0.3187; neighbours 8 O at 2.29–2.38 Å
U ×2 at 0.8150 0.0000 0.6298; neighbours 7 O at 2.29–2.67 Å
U ×2 at 0.6881 0.0000 0.8639; neighbours 7 O at 2.29–2.71 Å
U ×2 at 0.8190 0.5000 0.1244; neighbours 7 O at 2.26–2.34 Å
U ×2 at 0.5908 0.5000 0.6844; neighbours 8 O at 2.29–2.55 Å
U ×2 at 0.5915 0.0000 0.1824; neighbours 8 O at 2.29–2.42 Å
U ×2 at 0.9982 0.0000 0.9975; neighbours 8 O at 2.27–2.37 Å
O ×2 at 0.9314 0.0000 0.9781; neighbours 2 Zr at 2.26 Å, 2 U at 2.27–2.35 Å
O ×2 at 0.9745 0.5000 0.8138; neighbours 2 Zr at 2.21–2.23 Å, 2 U at 2.33 Å
O ×2 at 0.7834 0.0000 0.0009; neighbours 1 Mg at 2.10 Å, 3 U at 2.34–2.67 Å
O ×2 at 0.8397 0.5000 0.7967; neighbours 3 U at 2.26–2.29 Å, 1 Zr at 2.37 Å
O ×2 at 0.9321 0.5000 0.4956; neighbours 2 Zr at 2.21–2.29 Å, 2 U at 2.29 Å
O ×2 at 0.9775 0.0000 0.3438; neighbours 2 Zr at 2.23 Å, 2 U at 2.30–2.37 Å
O ×2 at 0.8867 0.0000 0.6614; neighbours 2 Zr at 2.22 Å, 2 U at 2.38–2.44 Å
O ×2 at 0.6659 0.5000 0.6880; neighbours 1 Zr at 2.11 Å, 3 U at 2.29–2.55 Å
O ×2 at 0.8417 0.0000 0.3067; neighbours 4 U at 2.31 Å
O ×2 at 0.6172 0.0000 0.8499; neighbours 4 U at 2.31–2.41 Å
O ×2 at 0.7849 0.5000 0.4174; neighbours 3 U at 2.26–2.51 Å, 2 Mg at 2.48 Å
O ×2 at 0.7117 0.0000 0.4966; neighbours 1 Mg at 1.99 Å, 2 Zr at 2.30 Å, 1 U at 2.54 Å
O ×2 at 0.8875 0.5000 0.1248; neighbours 1 Zr at 2.19 Å, 3 U at 2.33–2.35 Å
O ×2 at 0.6606 0.0000 0.2026; neighbours 2 Zr at 2.23 Å, 2 U at 2.35–2.42 Å
O ×2 at 0.5651 0.0000 0.5119; neighbours 1 Zr at 2.23 Å, 3 U at 2.32–2.34 Å
O ×2 at 0.6169 0.5000 0.3598; neighbours 1 Zr at 2.10 Å, 3 U at 2.31–2.33 Å
O ×2 at 0.7181 0.5000 0.1305; neighbours 1 Zr at 2.09 Å, 2 Mg at 2.23 Å, 2 U at 2.71 Å
O ×2 at 0.5211 0.5000 0.6625; neighbours 2 Zr at 2.24 Å, 2 U at 2.33–2.37 Å
O ×2 at 0.5677 0.5000 0.0123; neighbours 4 U at 2.29–2.36 Å
O ×2 at 0.5202 0.0000 0.1824; neighbours 1 Zr at 2.20 Å, 3 U at 2.32–2.42 Å
Volume 407.8 Å³ per formula unit, formation energy -10542 kJ/mol

TbCo2
Space group Fd-3m (No. 227), 24 atoms in the conventional cell, origin choice 2
Cell: a = 7.191 Å
Tb ×8 at 0.1250 0.6250 0.6250; neighbours 12 Co at 2.98 Å, 4 Tb at 3.11 Å
Co ×16 at 0.5000 0.0000 0.0000; neighbours 6 Co at 2.54 Å, 6 Tb at 2.98 Å
Volume 46.5 Å³ per formula unit, formation energy -54 kJ/mol

Ba2In2O5
Space group C2/c (No. 15), 36 atoms in the conventional cell
Cell: a = 10.354 Å, b = 5.932 Å, c = 10.352 Å, β = 113.33 °
Ba ×4 at 0.5000 0.2704 0.7500; neighbours 10 O at 2.63–3.40 Å
Ba ×4 at 0.2500 0.7500 0.5000; neighbours 10 O at 2.63–3.42 Å
In ×8 at 0.8611 0.7706 0.3614; neighbours 5 O at 2.07–2.18 Å
O ×4 at 0.5000 0.2470 0.2500; neighbours 2 In at 2.18 Å, 4 Ba at 2.84–3.07 Å
O ×8 at 0.7994 0.4439 0.2959; neighbours 2 In at 2.07 Å, 4 Ba at 2.63–3.42 Å
O ×4 at 0.2500 0.7500 0.0000; neighbours 2 In at 2.17 Å, 4 Ba at 2.85–2.97 Å
O ×4 at 0.5000 0.5000 0.0000; neighbours 2 In at 2.08 Å, 4 Ba at 2.92–2.98 Å
Volume 146.0 Å³ per formula unit, formation energy -2060 kJ/mol

Tl4MgMo2O8
Space group C2 (No. 5), 30 atoms in the conventional cell
Cell: a = 10.886 Å, b = 6.636 Å, c = 7.871 Å, β = 91.59 °
Mg ×2 at 0.5000 0.8344 0.0000; neighbours 4 O at 1.98 Å
Tl ×4 at 0.6739 0.0307 0.3320; neighbours 4 O at 2.45–3.00 Å
Tl ×2 at 0.5000 0.5535 0.5000; neighbours 6 O at 2.76–2.91 Å
Tl ×2 at 0.5000 0.3625 0.0000; neighbours 6 O at 2.73–2.85 Å
Mo ×4 at 0.3212 0.0164 0.2125; neighbours 4 O at 1.77–1.91 Å
O ×4 at 0.5582 0.8110 0.7652; neighbours 1 Mo at 1.90 Å, 1 Mg at 1.98 Å, 2 Tl at 2.76–3.00 Å
O ×4 at 0.3585 0.0229 0.9768; neighbours 1 Mo at 1.91 Å, 1 Mg at 1.99 Å, 2 Tl at 2.45–2.73 Å
O ×4 at 0.3704 0.2517 0.2954; neighbours 1 Mo at 1.77 Å, 3 Tl at 2.85–2.91 Å
O ×4 at 0.8264 0.9245 0.7339; neighbours 1 Mo at 1.78 Å, 3 Tl at 2.66–2.81 Å
Volume 284.2 Å³ per formula unit, formation energy -2081 kJ/mol

CsLiMoO4
Space group F-43m (No. 216), 28 atoms in the conventional cell
Cell: a = 8.369 Å
Cs ×4 at 0.0000 0.0000 0.5000; neighbours 12 O at 3.48 Å
Li ×4 at 0.2500 0.7500 0.7500; neighbours 4 O at 1.86 Å
Mo ×4 at 0.0000 0.0000 0.0000; neighbours 4 O at 1.76 Å
O ×16 at 0.8786 0.1214 0.8786; neighbours 1 Mo at 1.76 Å, 1 Li at 1.86 Å, 3 Cs at 3.48 Å
Volume 146.5 Å³ per formula unit, formation energy -1531 kJ/mol

Li7Co3Mn2O12
Space group C2 (No. 5), 48 atoms in the conventional cell
Cell: a = 9.506 Å, b = 8.418 Å, c = 4.859 Å, β = 99.57 °
Li ×4 at 0.7559 0.9990 0.2633; neighbours 6 O at 2.01–2.18 Å
Li ×4 at 0.2413 0.8324 0.2564; neighbours 6 O at 1.97–2.17 Å
Li ×4 at 0.7485 0.1726 0.7479; neighbours 6 O at 2.01–2.12 Å
Li ×2 at 0.5000 0.3369 0.5000; neighbours 6 O at 2.01–2.03 Å
Mn ×2 at 0.5000 0.4970 0.0000; neighbours 6 O at 1.87–1.95 Å
Mn ×2 at 0.5000 0.0068 0.5000; neighbours 6 O at 1.85–1.95 Å
Co ×2 at 0.5000 0.8346 0.0000; neighbours 6 O at 1.91 Å
Co ×2 at 0.5000 0.1696 0.0000; neighbours 6 O at 1.91–1.93 Å
Co ×2 at 0.5000 0.6668 0.5000; neighbours 6 O at 1.90–1.93 Å
O ×4 at 0.3910 0.6689 0.1329; neighbours 2 Co at 1.91 Å, 1 Mn at 1.95 Å, 3 Li at 2.09–2.14 Å
O ×4 at 0.3912 0.0012 0.1332; neighbours 1 Mn at 1.91 Å, 2 Co at 1.92 Å, 3 Li at 2.11–2.18 Å
O ×4 at 0.8862 0.0113 0.6418; neighbours 1 Mn at 1.89 Å, 1 Co at 1.90 Å, 4 Li at 2.01–2.04 Å
O ×4 at 0.3904 0.8353 0.6312; neighbours 2 Co at 1.92 Å, 1 Mn at 1.95 Å, 3 Li at 2.07–2.11 Å
O ×4 at 0.3850 0.3369 0.1083; neighbours 1 Mn at 1.87 Å, 1 Co at 1.91 Å, 4 Li at 1.97–2.07 Å
O ×4 at 0.3860 0.1567 0.6341; neighbours 1 Mn at 1.85 Å, 1 Co at 1.93 Å, 4 Li at 2.01–2.08 Å
Volume 191.7 Å³ per formula unit, formation energy -4567 kJ/mol